## Crystal structures (calculated, machine-learned potential, ±0.03 eV per atom)

### AgCo7La6Sm2O24
Space group P1 (No. 1), 40 atoms in the conventional cell
Cell: a = 7.666 Å, b = 7.671 Å, c = 7.700 Å, α = 90.37 °, β = 90.09 °, γ = 90.13 °
La ×1 at 0.7498 0.2311 0.2636; neighbours 12 O at 2.36–3.27 Å
La ×1 at 0.2534 0.2664 0.2255; neighbours 12 O at 2.39–3.24 Å
La ×1 at 0.7477 0.7396 0.2692; neighbours 12 O at 2.38–3.20 Å
La ×1 at 0.2540 0.7664 0.2307; neighbours 12 O at 2.38–3.32 Å
La ×1 at 0.7458 0.7235 0.7690; neighbours 12 O at 2.40–3.34 Å
La ×1 at 0.2501 0.7789 0.7410; neighbours 11 O at 2.38–3.36 Å
Sm ×1 at 0.7468 0.2284 0.7812; neighbours 11 O at 2.31–3.29 Å
Sm ×1 at 0.2521 0.2649 0.7185; neighbours 12 O at 2.31–3.30 Å
Co ×1 at 0.9997 0.0002 0.9987; neighbours 6 O at 1.98–2.03 Å
Co ×1 at 0.5004 0.0009 0.9981; neighbours 6 O at 1.89–1.98 Å
Co ×1 at 0.9995 0.4956 0.9970; neighbours 6 O at 1.85–1.99 Å
Co ×1 at 0.4994 0.4950 0.9967; neighbours 6 O at 1.94–1.97 Å
Co ×1 at 0.9999 0.0051 0.5029; neighbours 6 O at 1.85–1.98 Å
Co ×1 at 0.5004 0.0047 0.5030; neighbours 6 O at 1.93–1.98 Å
Co ×1 at 0.4990 0.4985 0.5013; neighbours 6 O at 1.84–2.00 Å
Ag ×1 at 0.0003 0.5014 0.5009; neighbours 6 O at 2.09–2.12 Å
O ×1 at 0.9678 0.9658 0.2575; neighbours 2 Co at 1.93–2.03 Å, 4 La at 2.42–3.19 Å
O ×1 at 0.5358 0.9718 0.2506; neighbours 2 Co at 1.98 Å, 4 La at 2.42–3.14 Å
O ×1 at 0.0464 0.5354 0.2314; neighbours 1 Co at 1.86 Å, 1 Ag at 2.12 Å, 4 La at 2.38–3.27 Å
O ×1 at 0.4563 0.5285 0.2473; neighbours 2 Co at 1.97–2.00 Å, 4 La at 2.40–3.21 Å
O ×1 at 0.0350 0.0493 0.7446; neighbours 2 Co at 1.91–2.01 Å, 2 Sm at 2.35–2.62 Å, 2 La at 2.65–3.34 Å
O ×1 at 0.4627 0.0437 0.7505; neighbours 2 Co at 1.95 Å, 2 Sm at 2.36–2.60 Å, 2 La at 2.60–3.28 Å
O ×1 at 0.9513 0.4488 0.7654; neighbours 1 Co at 1.85 Å, 1 Ag at 2.11 Å, 2 Sm at 2.31–2.73 Å, 1 La at 2.63 Å
O ×1 at 0.5456 0.4561 0.7506; neighbours 2 Co at 1.95–1.98 Å, 2 Sm at 2.35–2.69 Å, 2 La at 2.56–3.36 Å
O ×1 at 0.9654 0.2531 0.0368; neighbours 2 Co at 1.91–1.98 Å, 2 La at 2.41–2.64 Å, 2 Sm at 2.59–3.30 Å
O ×1 at 0.5399 0.2483 0.0305; neighbours 2 Co at 1.94 Å, 2 La at 2.41–2.67 Å, 2 Sm at 2.50–3.26 Å
O ×1 at 0.0275 0.7427 0.9616; neighbours 2 Co at 1.93–2.01 Å, 4 La at 2.43–3.20 Å
O ×1 at 0.4678 0.7472 0.9664; neighbours 2 Co at 1.97 Å, 4 La at 2.42–3.17 Å
O ×1 at 0.0505 0.2363 0.4597; neighbours 1 Co at 1.85 Å, 1 Ag at 2.09 Å, 2 La at 2.39–2.75 Å, 1 Sm at 2.53 Å
O ×1 at 0.4539 0.2499 0.4697; neighbours 2 Co at 1.93–1.95 Å, 2 La at 2.43–2.77 Å, 2 Sm at 2.47–3.29 Å
O ×1 at 0.9583 0.7700 0.5457; neighbours 1 Co at 1.86 Å, 1 Ag at 2.11 Å, 4 La at 2.40–3.32 Å
O ×1 at 0.5383 0.7543 0.5330; neighbours 2 Co at 1.96–2.00 Å, 4 La at 2.43–3.19 Å
O ×1 at 0.7436 0.9757 0.9621; neighbours 2 Co at 1.90–1.99 Å, 1 Sm at 2.39 Å, 3 La at 2.43–3.03 Å
O ×1 at 0.2564 0.0203 0.0297; neighbours 2 Co at 1.89–1.99 Å, 3 La at 2.41–2.88 Å, 1 Sm at 3.05 Å
O ×1 at 0.7479 0.5325 0.0377; neighbours 2 Co at 1.95–1.98 Å, 3 La at 2.38–2.90 Å, 1 Sm at 3.05 Å
O ×1 at 0.2514 0.4539 0.9535; neighbours 2 Co at 1.95–1.99 Å, 1 Sm at 2.31 Å, 3 La at 2.55–3.20 Å
O ×1 at 0.7488 0.0540 0.5355; neighbours 2 Co at 1.96–1.98 Å, 1 Sm at 2.31 Å, 3 La at 2.50–3.15 Å
O ×1 at 0.2519 0.9586 0.4749; neighbours 2 Co at 1.95–1.98 Å, 3 La at 2.38–3.05 Å, 1 Sm at 3.00 Å
O ×1 at 0.7330 0.4742 0.4519; neighbours 1 Co at 1.84 Å, 1 Ag at 2.09 Å, 3 La at 2.36–3.09 Å, 1 Sm at 3.17 Å
O ×1 at 0.2665 0.5292 0.5560; neighbours 1 Co at 1.85 Å, 1 Ag at 2.09 Å, 3 La at 2.38–3.24 Å, 1 Sm at 2.39 Å
Volume 452.7 Å³ per formula unit, formation energy -97.60 eV per formula unit

### Ag4MgCo4O8
Space group P3m1 (No. 156), 17 atoms in the conventional cell
Cell: a = 2.902 Å, c = 26.128 Å
Mg ×1 at 0.3333 0.6667 0.8104; neighbours 3 O at 1.95 Å
Co ×1 at 0.6667 0.3333 0.1377; neighbours 6 O at 1.92 Å
Co ×1 at 0.0000 0.0000 0.9067; neighbours 6 O at 1.92–2.27 Å
Co ×1 at 0.0000 0.0000 0.6000; neighbours 6 O at 1.92 Å
Co ×1 at 0.6667 0.3333 0.3688; neighbours 6 O at 1.92 Å
Ag ×1 at 0.3333 0.6667 0.0221; neighbours 2 O at 2.07 Å
Ag ×1 at 0.3333 0.6667 0.4846; neighbours 2 O at 2.07 Å
Ag ×1 at 0.0000 0.0000 0.2533; neighbours 2 O at 2.08 Å
Ag ×1 at 0.6667 0.3333 0.7199; neighbours 1 O at 2.20 Å
O ×1 at 0.3333 0.6667 0.1018; neighbours 3 Co at 1.92 Å, 1 Ag at 2.08 Å
O ×1 at 0.3333 0.6667 0.9428; neighbours 3 Co at 1.92 Å, 1 Ag at 2.07 Å
O ×1 at 0.3333 0.6667 0.5639; neighbours 3 Co at 1.92 Å, 1 Ag at 2.07 Å
O ×1 at 0.3333 0.6667 0.4047; neighbours 3 Co at 1.92 Å, 1 Ag at 2.09 Å
O ×1 at 0.0000 0.0000 0.1736; neighbours 3 Co at 1.92 Å, 1 Ag at 2.08 Å
O ×1 at 0.6667 0.3333 0.8484; neighbours 3 Mg at 1.95 Å, 3 Co at 2.27 Å
O ×1 at 0.6667 0.3333 0.6357; neighbours 3 Co at 1.92 Å, 1 Ag at 2.20 Å
O ×1 at 0.0000 0.0000 0.3329; neighbours 3 Co at 1.92 Å, 1 Ag at 2.08 Å
Volume 190.6 Å³ per formula unit, formation energy -17.39 eV per formula unit

### Ag2MgCo2O4
Space group P3m1 (No. 156), 9 atoms in the conventional cell
Cell: a = 2.935 Å, c = 14.093 Å
Mg ×1 at 0.0000 0.0000 0.8648; neighbours 3 O at 1.97 Å
Co ×1 at 0.0000 0.0000 0.0497; neighbours 6 O at 1.93–2.33 Å
Co ×1 at 0.0000 0.0000 0.4751; neighbours 6 O at 1.93 Å
Ag ×1 at 0.6667 0.3333 0.6965; neighbours 1 O at 2.20 Å
Ag ×1 at 0.3333 0.6667 0.2621; neighbours 2 O at 2.07 Å
O ×1 at 0.6667 0.3333 0.5405; neighbours 3 Co at 1.93 Å, 1 Ag at 2.20 Å
O ×1 at 0.3333 0.6667 0.4091; neighbours 3 Co at 1.93 Å, 1 Ag at 2.07 Å
O ×1 at 0.6667 0.3333 0.9364; neighbours 3 Mg at 1.97 Å, 3 Co at 2.33 Å
O ×1 at 0.3333 0.6667 0.1147; neighbours 3 Co at 1.93 Å, 1 Ag at 2.08 Å
Volume 105.1 Å³ per formula unit, formation energy -9.57 eV per formula unit
Same arrangement of atoms: LiAg2Sc2O4

### AgMgCoO2
Space group R3m (No. 160), 15 atoms in the conventional cell
Cell: a = 3.178 Å, c = 24.033 Å
Mg ×3 at 0.3333 0.6667 0.6527; neighbours 3 O at 1.92 Å
Co ×3 at 0.6667 0.3333 0.5448; neighbours 4 O at 1.92–2.01 Å
Ag ×3 at 0.3333 0.6667 0.4256; neighbours 1 O at 2.29 Å
O ×3 at 0.6667 0.3333 0.6285; neighbours 3 Mg at 1.92 Å, 1 Co at 2.01 Å
O ×3 at 0.3333 0.6667 0.5207; neighbours 3 Co at 1.92 Å, 1 Ag at 2.29 Å
Volume 70.1 Å³ per formula unit, formation energy -6.65 eV per formula unit

* * *

Ag4MgCo4O8
Space group Cm (No. 8), 34 atoms in the conventional cell
Cell: a = 5.016 Å, b = 2.894 Å, c = 26.243 Å, β = 90.29 °
Mg ×2; neighbours 3 O at 1.97 Å
Co ×2; neighbours 6 O at 1.92–2.32 Å
Co ×2; neighbours 6 O at 1.92 Å
Co ×2; neighbours 6 O at 1.92 Å
Co ×2; neighbours 6 O at 1.92 Å
Ag ×2; neighbours 1 O at 2.20 Å
Ag ×2; neighbours 2 O at 2.08 Å
Ag ×2; neighbours 2 O at 2.07 Å
Ag ×2; neighbours 2 O at 2.07 Å
O ×2; neighbours 3 Mg at 1.97 Å, 3 Co at 2.28–2.32 Å
O ×2; neighbours 3 Co at 1.92 Å, 1 Ag at 2.20 Å
O ×2; neighbours 3 Co at 1.92 Å, 1 Ag at 2.08 Å
O ×2; neighbours 3 Co at 1.92 Å, 1 Ag at 2.08 Å
O ×2; neighbours 3 Co at 1.92 Å, 1 Ag at 2.07 Å
O ×2; neighbours 3 Co at 1.92 Å, 1 Ag at 2.07 Å
O ×2; neighbours 3 Co at 1.92 Å, 1 Ag at 2.09 Å
O ×2; neighbours 3 Co at 1.92 Å, 1 Ag at 2.09 Å
Volume 190.5 Å³ per formula unit, formation energy -17.18 eV per formula unit

Ag2MgCo2O6
Space group R-3 (No. 148), 33 atoms in the conventional cell
Cell: a = 5.101 Å, c = 15.195 Å
Mg ×3; neighbours 6 O at 2.09 Å
Co ×6; neighbours 6 O at 1.90 Å
Ag ×6; neighbours 6 O at 2.20–2.62 Å
O ×18; neighbours 2 Co at 1.90 Å, 1 Mg at 2.09 Å, 2 Ag at 2.20–2.62 Å
Volume 114.1 Å³ per formula unit, formation energy -11.49 eV per formula unit
Same arrangement of atoms: MgMn2Al2O6, MgCd2Co2O6

Ag2MgCo2O4
Space group P3m1 (No. 156), 9 atoms in the conventional cell
Cell: a = 2.953 Å, c = 13.960 Å
Mg ×1; neighbours 3 O at 1.95 Å
Co ×1; neighbours 6 O at 1.93 Å
Co ×1; neighbours 6 O at 1.92–2.31 Å
Ag ×1; neighbours 1 O at 2.20 Å
Ag ×1; neighbours 2 O at 2.07 Å
O ×1; neighbours 3 Mg at 1.95 Å, 3 Co at 2.31 Å
O ×1; neighbours 3 Co at 1.92 Å, 1 Ag at 2.08 Å
O ×1; neighbours 3 Co at 1.93 Å, 1 Ag at 2.20 Å
O ×1; neighbours 3 Co at 1.94 Å, 1 Ag at 2.07 Å
Volume 105.4 Å³ per formula unit, formation energy -9.81 eV per formula unit